Crystal structures of AgMgF3 (computed, from a machine-learned potential, ±3 kJ/mol)

1) R-3c, 58.8 Å³ per formula unit, relative energy 0.0 kJ/mol; a = 5.498 Å, c = 13.482 Å
   Mg (0.667, 0.333, 0.333): 6 F at 1.97 Å
   Ag (0.000, 0.000, 0.250): 3 F at 2.41 Å
   F (0.439, 0.000, 0.250): 2 Mg at 1.97 Å, 1 Ag at 2.41 Å
2) Pm-3m, 59.1 Å³ per formula unit, relative energy 8.3 kJ/mol; a = 3.896 Å
   Mg (0.500, 0.500, 0.500): 6 F at 1.95 Å
   Ag (0.000, 0.000, 0.000): no near neighbours
   F (0.000, 0.500, 0.500): 2 Mg at 1.95 Å
3) Pm, 60.5 Å³ per formula unit, relative energy 26.5 kJ/mol; a = 3.022 Å, b = 3.858 Å, c = 5.319 Å, β = 102.8 °
   Mg (0.499, 0.000, 0.300): 6 F at 1.93–2.01 Å
   Ag (0.005, 0.500, 0.801): 4 F at 2.39 Å
   F (0.498, 0.500, 0.299): 2 Mg at 1.93 Å
   F (0.898, 0.000, 0.047): 2 Mg at 2.00 Å, 2 Ag at 2.39 Å
   F (0.099, 0.000, 0.553): 2 Mg at 2.00 Å, 2 Ag at 2.39 Å

* * *

Crystal structures of AgMgF5 (±7 meV/atom)

a) P-1, 96.5 Å³ per formula unit, energy above the lowest 11 meV/atom
   Mg: 5 F at 1.84–1.99 Å
   Ag: 6 F at 1.89–2.47 Å
   Ag: 6 F at 1.89–2.47 Å
   F: 1 Mg at 1.84 Å, 2 Ag at 2.47 Å
   F: 1 Ag at 1.89 Å, 1 Mg at 1.99 Å
   F: 1 Ag at 1.89 Å, 1 Mg at 1.98 Å
   F: 1 Ag at 1.92 Å, 1 Mg at 1.95 Å
   F: 1 Ag at 1.92 Å, 1 Mg at 1.95 Å
b) P2_1/c, 94.5 Å³ per formula unit, energy above the lowest 0 meV/atom
   Mg: 6 F at 1.86–2.13 Å
   Ag: 6 F at 1.88–2.45 Å
   F: 1 Ag at 1.92 Å, 1 Mg at 1.95 Å
   F: 1 Ag at 1.94 Å, 2 Mg at 2.06–2.13 Å
   F: 1 Ag at 1.88 Å, 1 Mg at 2.01 Å
   F: 1 Ag at 1.90 Å, 1 Mg at 1.99 Å
   F: 1 Mg at 1.86 Å, 2 Ag at 2.42–2.45 Å

* * *

Crystal structures of AgMgFeS2 (±3 kJ/mol)

A) R3m, 93.8 Å³ per formula unit, energy above the lowest 6.0 kJ/mol; a = 3.475 Å, c = 26.902 Å
   Mg (0.000, 0.000, 0.080): 3 S at 2.50 Å
   Fe (0.667, 0.333, 0.296): 6 S at 2.33–2.61 Å
   Ag (0.333, 0.667, 0.159): 1 S at 2.52 Å
   S (0.333, 0.667, 0.252): 3 Fe at 2.33 Å, 1 Ag at 2.52 Å
   S (0.333, 0.667, 0.025): 3 Mg at 2.50 Å, 3 Fe at 2.61 Å

B) R3m, 93.7 Å³ per formula unit, energy above the lowest 0.0 kJ/mol; a = 3.486 Å, c = 26.730 Å
   Mg (0.000, 0.000, 0.565): 3 S at 2.50 Å
   Fe (0.667, 0.333, 0.348): 6 S at 2.34–2.59 Å
   Ag (0.333, 0.667, 0.487): 1 S at 2.51 Å
   S (0.333, 0.667, 0.393): 3 Fe at 2.34 Å, 1 Ag at 2.51 Å
   S (0.667, 0.333, 0.620): 3 Mg at 2.50 Å, 3 Fe at 2.59 Å

C) R3m, 89.9 Å³ per formula unit, energy above the lowest 7.1 kJ/mol; a = 3.514 Å, c = 25.229 Å
   Mg (0.667, 0.333, 0.446): 3 S at 2.50 Å
   Fe (0.333, 0.667, 0.656): 6 S at 2.38–2.61 Å
   Ag (0.333, 0.667, 0.531): 3 S at 2.79 Å
   S (0.333, 0.667, 0.388): 3 Mg at 2.50 Å, 3 Fe at 2.61 Å
   S (0.667, 0.333, 0.607): 3 Fe at 2.38 Å, 3 Ag at 2.79 Å

D) R3m, 90.1 Å³ per formula unit, energy above the lowest 6.8 kJ/mol; a = 3.533 Å, c = 25.005 Å
   Mg (0.333, 0.667, 0.226): 3 S at 2.49 Å
   Fe (0.000, 0.000, 0.015): 6 S at 2.39–2.61 Å
   Ag (0.000, 0.000, 0.140): 3 S at 2.78 Å
   S (0.000, 0.000, 0.283): 3 Mg at 2.49 Å, 3 Fe at 2.61 Å
   S (0.667, 0.333, 0.064): 3 Fe at 2.39 Å, 3 Ag at 2.78 Å